Crystal structures (calculated, ±3 kJ/mol per atom)

K2AlTiP3O12
Space group P2_13 (No. 198), 76 atoms in the conventional cell
Cell: a = 9.687 Å
K ×4 at 0.0422 0.9578 0.4578; neighbours 12 O at 2.79–3.39 Å
K ×4 at 0.1816 0.6816 0.8184; neighbours 15 O at 2.84–3.46 Å
Ti ×4 at 0.1642 0.3358 0.6642; neighbours 6 O at 1.90–1.94 Å
Al ×4 at 0.1072 0.1072 0.1072; neighbours 6 O at 1.89 Å
P ×12 at 0.0204 0.7963 0.1290; neighbours 4 O at 1.51–1.54 Å
O ×12 at 0.0090 0.4449 0.7289; neighbours 1 P at 1.54 Å, 1 Ti at 1.94 Å, 3 K at 2.97–3.18 Å
O ×12 at 0.0148 0.9469 0.1717; neighbours 1 P at 1.52 Å, 1 Al at 1.90 Å, 2 K at 2.79–3.46 Å
O ×12 at 0.0500 0.2051 0.2660; neighbours 1 P at 1.51 Å, 1 Al at 1.89 Å, 3 K at 2.87–3.39 Å
O ×12 at 0.1034 0.1704 0.7511; neighbours 1 P at 1.54 Å, 1 Ti at 1.90 Å, 1 K at 2.84 Å
Volume 227.3 Å³ per formula unit, formation energy -5285 kJ/mol
Same arrangement of atoms: K2AlSnP3O12, K2CrTiP3O12, K2FeZrP3O12, K2FeSnP3O12

---

KAlS2O8
Space group P-3m1 (No. 164), 12 atoms in the conventional cell
Cell: a = 4.955 Å, c = 7.466 Å
K ×1 at 0.0000 0.0000 0.0000; neighbours 12 O at 2.94–3.00 Å
Al ×1 at 0.0000 0.0000 0.5000; neighbours 6 O at 1.86 Å
S ×2 at 0.6667 0.3333 0.7180; neighbours 4 O at 1.44–1.47 Å
O ×6 at 0.3450 0.1725 0.6512; neighbours 1 S at 1.47 Å, 1 Al at 1.86 Å, 1 K at 3.00 Å
O ×2 at 0.3333 0.6667 0.0895; neighbours 1 S at 1.44 Å, 3 K at 2.94 Å
Volume 158.7 Å³ per formula unit, formation energy -2485 kJ/mol
Same arrangement of atoms: CsAlMo2O8, RbAlS2O8, RbScS2O8


Crystal structures (±0.03 eV per atom)

K2Al2Si3O12
Space group C2 (No. 5), 76 atoms in the conventional cell
Cell: a = 17.631 Å, b = 6.529 Å, c = 12.820 Å, β = 133.40 °
K ×4 at 0.7951 0.8134 0.6229; neighbours 8 O at 2.78–3.40 Å
K ×4 at 0.3320 0.5511 0.1252; neighbours 10 O at 2.85–3.50 Å
Al ×4 at 0.1322 0.3626 0.1904; neighbours 4 O at 1.74–1.75 Å
Al ×4 at 0.5523 0.1114 0.6865; neighbours 4 O at 1.73–1.76 Å
Si ×2 at 0.5000 0.7304 0.5000; neighbours 4 O at 1.60–1.63 Å
Si ×2 at 0.5000 0.4812 0.0000; neighbours 4 O at 1.60–1.63 Å
Si ×4 at 0.5691 0.1059 0.9354; neighbours 4 O at 1.61–1.64 Å
Si ×4 at 0.3647 0.3556 0.4277; neighbours 4 O at 1.60–1.64 Å
O ×4 at 0.5178 0.8631 0.6204; neighbours 1 Si at 1.60 Å, 1 Al at 1.73 Å, 1 K at 3.15 Å
O ×4 at 0.0854 0.1134 0.1426; neighbours 1 Si at 1.60 Å, 1 Al at 1.74 Å, 1 K at 2.93 Å
O ×4 at 0.2499 0.3762 0.3703; neighbours 1 Si at 1.62 Å, 1 Al at 1.75 Å, 2 K at 2.78–2.98 Å
O ×4 at 0.6202 0.1245 0.8687; neighbours 1 Si at 1.62 Å, 1 Al at 1.75 Å, 2 K at 2.85–2.90 Å
O ×4 at 0.1461 0.4678 0.0785; neighbours 1 Si at 1.61 Å, 1 Al at 1.75 Å, 1 K at 2.95 Å
O ×4 at 0.4444 0.2767 0.5919; neighbours 1 Si at 1.61 Å, 1 Al at 1.76 Å, 2 K at 2.93–3.50 Å
O ×4 at 0.5485 0.0205 0.1815; neighbours 1 Si at 1.61 Å, 1 Al at 1.74 Å, 1 K at 2.84 Å
O ×4 at 0.6380 0.2079 0.6745; neighbours 1 Si at 1.60 Å, 1 Al at 1.74 Å, 1 K at 3.17 Å
O ×4 at 0.6026 0.5852 0.5821; neighbours 2 Si at 1.63 Å, 2 K at 3.08–3.40 Å
O ×4 at 0.4365 0.3393 0.0230; neighbours 2 Si at 1.63 Å, 1 K at 3.22 Å
O ×4 at 0.2572 0.8540 0.2112; neighbours 2 K at 2.85–2.98 Å
O ×4 at 0.4507 0.6262 0.6970; neighbours 2 K at 2.85–3.00 Å
Volume 268.1 Å³ per formula unit, formation energy -48.79 eV per formula unit

---

KAlSi3O8
Space group P-1 (No. 2), 26 atoms in the conventional cell
Cell: a = 7.214 Å, b = 7.598 Å, c = 7.905 Å, α = 113.24 °, β = 104.24 °, γ = 103.67 °
K ×2 at 0.8648 0.7125 0.7285; neighbours 10 O at 2.72–3.44 Å
Al ×2 at 0.7828 0.1779 0.8027; neighbours 4 O at 1.73 Å
Si ×2 at 0.7681 0.8112 0.1693; neighbours 4 O at 1.59–1.63 Å
Si ×2 at 0.6600 0.4118 0.1706; neighbours 4 O at 1.58–1.63 Å
Si ×2 at 0.6500 0.1825 0.4097; neighbours 4 O at 1.59–1.64 Å
O ×2 at 0.0169 0.1439 0.8569; neighbours 1 Si at 1.59 Å, 1 Al at 1.74 Å, 2 K at 2.83 Å
O ×2 at 0.7143 0.3747 0.3622; neighbours 2 Si at 1.62–1.64 Å, 2 K at 2.72–3.44 Å
O ×2 at 0.7796 0.3270 0.0332; neighbours 1 Si at 1.58 Å, 1 Al at 1.73 Å, 1 K at 2.94 Å
O ×2 at 0.7608 0.0292 0.3083; neighbours 2 Si at 1.61–1.63 Å, 1 K at 3.09 Å
O ×2 at 0.7502 0.2867 0.6467; neighbours 1 Si at 1.60 Å, 1 Al at 1.74 Å, 1 K at 2.90 Å
O ×2 at 0.7296 0.6610 0.2673; neighbours 2 Si at 1.62 Å, 1 K at 3.37 Å
O ×2 at 0.5946 0.9310 0.6853; neighbours 1 Si at 1.59 Å, 1 Al at 1.74 Å, 1 K at 2.88 Å
O ×2 at 0.5886 0.6971 0.9480; neighbours 2 Si at 1.62 Å, 1 K at 2.96 Å
Volume 178.9 Å³ per formula unit, formation energy -41.63 eV per formula unit

---

KAl2Si4O12
Space group C2/c (No. 15), 76 atoms in the conventional cell
Cell: a = 5.156 Å, b = 8.943 Å, c = 19.577 Å, β = 95.46 °
K ×4 at 0.5000 0.4085 0.7500; neighbours 12 O at 2.90–3.29 Å
Al ×8 at 0.7452 0.4182 0.5000; neighbours 6 O at 1.82–1.96 Å
Si ×8 at 0.5345 0.0760 0.8658; neighbours 4 O at 1.59–1.64 Å
Si ×8 at 0.9534 0.2468 0.6342; neighbours 4 O at 1.59–1.63 Å
O ×8 at 0.8845 0.2558 0.5536; neighbours 1 Si at 1.59 Å, 2 Al at 1.89–1.96 Å
O ×8 at 0.5276 0.4543 0.9496; neighbours 2 Al at 1.82 Å
O ×8 at 0.7631 0.1792 0.8392; neighbours 2 Si at 1.62 Å, 2 K at 2.94–3.29 Å
O ×8 at 0.7370 0.1478 0.6700; neighbours 2 Si at 1.63 Å, 2 K at 2.91–3.12 Å
O ×8 at 0.9441 0.4119 0.6696; neighbours 2 Si at 1.63 Å, 2 K at 2.90–3.14 Å
O ×8 at 0.5295 0.0607 0.9464; neighbours 1 Si at 1.59 Å, 2 Al at 1.89–1.96 Å
Volume 224.6 Å³ per formula unit, formation energy -57.99 eV per formula unit